Polymorphs of RbAgF3 (calculated, machine-learned potential, ±0.8 kcal/mol)

A) I4/mcm, 82.8 Å³ per formula unit, energy above the lowest 0.0 kcal/mol
   Rb: 12 F at 3.06–3.14 Å
   Ag: 6 F at 2.03–2.40 Å
   F: 2 Ag at 2.03–2.40 Å, 4 Rb at 3.06 Å
   F: 2 Ag at 2.10 Å, 4 Rb at 3.14 Å

B) Pm-3m, 80.0 Å³ per formula unit, energy above the lowest 2.4 kcal/mol
   Rb: 12 F at 3.05 Å
   Ag: 6 F at 2.15 Å
   F: 2 Ag at 2.15 Å, 4 Rb at 3.05 Å